## TbQSi3, Q = Co, Rh and Ir, space group I4mm (No. 107) (calculated, from a machine-learned potential, ±0.05 eV/atom)

| compound | a (Å) | c (Å) | volume per formula unit (Å³) | formation energy (eV/atom) |
| --- | --- | --- | --- | --- |
| TbCoSi3 | 4.032 | 9.526 | 77.5 | -0.655 |
| TbRhSi3 | 4.137 | 9.734 | 83.3 | -0.792 |
| TbIrSi3 | 4.156 | 9.743 | 84.2 | -0.793 |

* * *

## TbPtQ, Q = Si, Ge and Sn, space group Pnma (No. 62) (±0.05 eV per atom)

compound  a (Å)  b (Å)  c (Å)  Q–Pt distance (Å)  formation energy from the elements (eV per formula unit)
TbPtSi    6.986  4.274  7.389  2.49               -3.61
TbPtGe    6.985  4.343  7.522  2.53               -3.59
TbPtSn    7.138  4.525  7.915  2.66               -3.52